Bond lengths by coordination number (computed)

| bond | neighbours | average length, median (Å) | average length, middle 80% (Å) | crystals | example |
| --- | --- | --- | --- | --- | --- |
| Tl–F | 3 | 2.82 | 2.54–2.87 | 18 | TlCaF3 |
| Tl–F | 4 | 2.81 | 2.53–2.95 | 15 | Tl5TiF9 |
| Tl–F | 5 | 2.81 | 2.63–2.84 | 12 | TlCdF3 |
| Tl–F | 6 | 2.57 | 2.13–2.83 | 142 | Cs2KTlF6 |
| Tl–F | 7 | 2.83 | 2.21–2.86 | 10 | NaTl3Be2F8 |
| Tl–F | 8 | 2.91 | 2.24–2.98 | 17 | Tl2SbF5 |
| Tl–F | 9 | 2.89 | 2.89–2.97 | 5 | Tl2CoF4 |
| Tl–F | 12 | 2.93 | 2.87–2.99 | 12 | LiTl2GaF6 |

* * *

| bond | neighbours | average length, median (Å) | average length, middle 80% (Å) | crystals | example |
| --- | --- | --- | --- | --- | --- |
| Tl–I | 6 | 3.15 | 2.92–3.27 | 39 | Na3TlI6 |
| Tl–I | 7 | 3.51 | 3.48–3.53 | 6 | Tl4SnI6 |
| Tl–I | 8 | 3.60 | 3.56–3.66 | 25 | TlSr2I5 |
| Tl–I | 9 | 3.64 | 3.60–3.71 | 4 | Tl7Bi3I16 |

* * *

| bond | neighbours | average length, median (Å) | average length, middle 80% (Å) | crystals | example |
| --- | --- | --- | --- | --- | --- |
| Yb(III)–Cl | 6 | 2.57 | 2.57–2.60 | 5 | Cs2KYbCl6 |

* * *

bond	neighbours	average length, median (Å)	average length, middle 80% (Å)	crystals	example
Li–O	1	1.90	1.82–1.98	5	LiPrNdO2
Li–O	2	1.91	1.82–2.05	64	Li7Mn4P9O32
Li–O	3	1.94	1.87–2.03	1068	LiVP4O12
Li–O	4	1.98	1.92–2.06	6254	LiCSO3F3
Li–O	5	2.08	2.02–2.16	1417	Li2MnCPO7
Li–O	6	2.11	2.06–2.19	3348	LiMg6AlO8
Li–O	7	2.22	2.20–2.29	5	Li4Co9O18
Li–O	8	2.36	2.30–2.45	28	LiMn6PO12